# Relaxed crystal structures (calculated, machine-learned potential, ±0.05 eV per atom)

Be2Lu2SiO7
Space group P-42_1m (No. 113), 24 atoms in the conventional cell
Cell: a = 7.177 Å, c = 4.692 Å
Lu ×4; neighbours 8 O at 2.20–2.59 Å
Be ×4; neighbours 4 O at 1.55–1.67 Å
Si ×2; neighbours 4 O at 1.62 Å
O ×2; neighbours 2 Be at 1.55 Å, 2 Lu at 2.20 Å
O ×4; neighbours 1 Be at 1.58 Å, 3 Lu at 2.27–2.35 Å
O ×8; neighbours 1 Si at 1.62 Å, 1 Be at 1.67 Å, 2 Lu at 2.29–2.59 Å
Volume 120.8 Å³ per formula unit, formation energy -42.76 eV per formula unit
Same arrangement of atoms: Be2Er2SiO7, Ba2ZnGe2O7, Be2Tm2SiO7, Be2La2GeO7

---

Mg6CuSb
Space group Amm2 (No. 38), 16 atoms in the conventional cell
Cell: a = 4.873 Å, b = 6.535 Å, c = 10.479 Å
Mg ×4; neighbours 2 Cu at 2.95–3.23 Å, 8 Mg at 3.03–3.30 Å, 2 Sb at 3.09 Å
Mg ×4; neighbours 7 Mg at 2.96–3.22 Å, 2 Cu at 2.99 Å, 2 Sb at 3.11 Å
Mg ×2; neighbours 2 Cu at 2.95 Å, 10 Mg at 2.96–3.27 Å
Mg ×2; neighbours 10 Mg at 3.03–3.27 Å, 2 Sb at 3.06 Å
Cu ×2; neighbours 10 Mg at 2.95–3.23 Å, 2 Sb at 3.27 Å
Sb ×2; neighbours 10 Mg at 3.06–3.11 Å, 2 Cu at 3.27 Å
Volume 166.8 Å³ per formula unit, formation energy -0.22 eV per formula unit

---

CaSO6
Space group P1 (No. 1), 16 atoms in the conventional cell
Cell: a = 6.206 Å, b = 6.791 Å, c = 7.930 Å, α = 106.83 °, β = 112.01 °, γ = 98.03 °
Ca ×1; neighbours 7 O at 2.31–2.78 Å
Ca ×1; neighbours 7 O at 2.29–2.73 Å
S ×1; neighbours 3 O at 1.47–1.67 Å
S ×1; neighbours 3 O at 1.48–1.72 Å
O ×1; neighbours 1 O at 1.48 Å, 2 Ca at 2.30–2.34 Å
O ×1; neighbours 1 O at 1.50 Å, 2 Ca at 2.29 Å
O ×1; neighbours 1 O at 1.48 Å, 1 S at 1.72 Å, 1 Ca at 2.41 Å
O ×1; neighbours 1 O at 1.50 Å, 1 S at 1.67 Å, 2 Ca at 2.35–2.45 Å
O ×1; neighbours 1 S at 1.51 Å, 2 Ca at 2.37–2.44 Å
O ×1; neighbours 1 S at 1.48 Å, 1 Ca at 2.32 Å
O ×1; neighbours 1 S at 1.48 Å, 1 Ca at 2.29 Å
O ×1; neighbours 1 S at 1.47 Å, 1 Ca at 2.36 Å
O ×1; neighbours 1 O at 1.20 Å
O ×1; neighbours 1 O at 1.20 Å, 1 Ca at 2.73 Å
O ×1; neighbours 1 O at 1.20 Å, 1 Ca at 2.78 Å
O ×1; neighbours 1 O at 1.20 Å
Volume 142.4 Å³ per formula unit, formation energy -10.00 eV per formula unit

* * *

# Relaxed crystal structures (±0.05 eV/atom)

Na2In3Nb5P12O48
Space group P1 (No. 1), 210 atoms in the conventional cell
Cell: a = 8.654 Å, b = 15.010 Å, c = 22.318 Å, α = 90.05 °, β = 90.06 °, γ = 90.06 °
Na: neighbours 6 O at 2.28–2.89 Å
Nb: neighbours 6 O at 1.88–2.05 Å
In: neighbours 6 O at 2.05–2.15 Å
P: neighbours 4 O at 1.48–1.61 Å
O: neighbours 1 P at 1.48–1.61 Å, 0 to 1 In at 2.05–2.15 Å, 0 to 1 Nb at 1.88–2.05 Å, 0 to 1 Na at 2.28–2.89 Å
Volume 966.4 Å³ per formula unit, formation energy -2.576 eV/atom

K4ZnH6S4O18
Space group Pccn (No. 56), 132 atoms in the conventional cell
Cell: a = 7.383 Å, b = 21.761 Å, c = 10.693 Å
K ×8 at 0.0997 0.1750 0.0281; neighbours 9 O at 2.63–3.51 Å
K ×8 at 0.7757 0.4251 0.8156; neighbours 8 O at 2.70–3.05 Å
Zn ×4 at 0.7500 0.2500 0.8172; neighbours 6 O at 2.07–2.11 Å
H ×8 at 0.0914 0.0738 0.6185; neighbours 1 O at 0.99 Å
H ×8 at 0.0743 0.2089 0.3051; neighbours 1 O at 0.98 Å
H ×8 at 0.0591 0.2723 0.2349; neighbours 1 O at 0.98 Å
S ×8 at 0.2433 0.0780 0.2881; neighbours 3 O at 1.48–1.64 Å
S ×8 at 0.8631 0.1663 0.5682; neighbours 4 O at 1.47 Å
O ×8 at 0.1157 0.1306 0.2675; neighbours 1 S at 1.50 Å, 2 K at 2.74–2.83 Å
O ×8 at 0.2912 0.0557 0.1451; neighbours 1 H at 0.99 Å, 1 S at 1.64 Å, 2 K at 2.87–3.21 Å
O ×8 at 0.4196 0.1018 0.3331; neighbours 1 S at 1.48 Å, 2 K at 2.63–2.70 Å
O ×8 at 0.4473 0.9828 0.4750; neighbours 1 O at 1.20 Å, 1 K at 3.05 Å
O ×8 at 0.7465 0.1818 0.6766; neighbours 1 S at 1.48 Å, 1 Zn at 2.11 Å, 2 K at 2.77–3.01 Å
O ×8 at 0.7623 0.1820 0.4525; neighbours 1 S at 1.48 Å, 1 Zn at 2.07 Å, 2 K at 2.75–2.80 Å
O ×8 at 0.8934 0.0996 0.5666; neighbours 1 S at 1.47 Å, 2 K at 2.87–2.99 Å
O ×8 at 0.0348 0.2004 0.5757; neighbours 1 S at 1.47 Å, 2 K at 2.80 Å
O ×8 at 0.0318 0.2514 0.3135; neighbours 2 H at 0.98 Å, 1 Zn at 2.08 Å, 2 K at 2.84–3.51 Å
Volume 429.5 Å³ per formula unit, formation energy -1.553 eV/atom

Mg2Y3Si3O13
Space group P-1 (No. 2), 42 atoms in the conventional cell
Cell: a = 6.610 Å, b = 9.033 Å, c = 9.131 Å, α = 61.90 °, β = 84.04 °, γ = 89.40 °
Y ×2 at 0.7232 0.0128 0.7574; neighbours 8 O at 2.28–2.56 Å
Y ×2 at 0.7309 0.7339 0.2568; neighbours 8 O at 2.26–2.55 Å
Y ×2 at 0.7833 0.2605 0.0000; neighbours 7 O at 2.23–2.51 Å
Mg ×2 at 0.9931 0.6680 0.6726; neighbours 5 O at 1.99–2.28 Å
Mg ×2 at 0.5492 0.3001 0.3759; neighbours 5 O at 1.99–2.12 Å
Si ×2 at 0.7202 0.6350 0.9903; neighbours 4 O at 1.60–1.65 Å
Si ×2 at 0.7786 0.9784 0.3941; neighbours 4 O at 1.62–1.65 Å
Si ×2 at 0.7654 0.3974 0.6234; neighbours 4 O at 1.62–1.64 Å
O ×2 at 0.8209 0.5389 0.8930; neighbours 1 Si at 1.61 Å, 1 Mg at 2.01 Å, 1 Y at 2.23 Å
O ×2 at 0.8181 0.8880 0.5894; neighbours 1 Si at 1.62 Å, 1 Mg at 2.14 Å, 1 Y at 2.33 Å
O ×2 at 0.6780 0.5841 0.5385; neighbours 1 Si at 1.62 Å, 1 Mg at 2.11 Å, 1 Y at 2.26 Å
O ×2 at 0.8820 0.7794 0.9781; neighbours 1 Si at 1.65 Å, 3 Y at 2.25–2.48 Å
O ×2 at 0.9370 0.9181 0.2849; neighbours 1 Si at 1.63 Å, 2 Y at 2.28 Å
O ×2 at 0.4618 0.2500 0.1073; neighbours 1 Si at 1.63 Å, 2 Y at 2.23–2.38 Å
O ×2 at 0.9669 0.4011 0.7094; neighbours 1 Si at 1.62 Å, 1 Mg at 2.28 Å, 2 Y at 2.30–2.51 Å
O ×2 at 0.4439 0.0973 0.6124; neighbours 1 Si at 1.65 Å, 1 Mg at 2.12 Å, 2 Y at 2.30–2.55 Å
O ×2 at 0.3900 0.7369 0.2189; neighbours 1 Si at 1.64 Å, 3 Y at 2.31–2.47 Å
O ×2 at 0.7899 0.3065 0.5068; neighbours 1 Si at 1.62 Å, 2 Mg at 1.99–2.10 Å, 1 Y at 2.56 Å
O ×2 at 0.6648 0.5163 0.1873; neighbours 1 Si at 1.60 Å, 1 Mg at 1.99 Å, 1 Y at 2.39 Å
O ×2 at 0.7820 0.1833 0.2951; neighbours 1 Si at 1.63 Å, 2 Mg at 2.12–2.15 Å, 1 Y at 2.44 Å
O ×2 at 0.6954 0.9988 0.0231; neighbours 3 Y at 2.35–2.37 Å
Volume 238.9 Å³ per formula unit, formation energy -3.398 eV/atom

AgCuO2
Space group C2/m (No. 12), 8 atoms in the conventional cell
Cell: a = 6.014 Å, b = 2.777 Å, c = 5.830 Å, β = 105.88 °
Cu ×2 at 0.5000 0.0000 0.0000; neighbours 4 O at 1.85 Å
Ag ×2 at 0.0000 0.0000 0.5000; neighbours 2 O at 2.16 Å
O ×4 at 0.3591 0.5000 0.8035; neighbours 2 Cu at 1.85 Å, 1 Ag at 2.16 Å
Volume 46.8 Å³ per formula unit, formation energy -0.444 eV/atom

Na4ZnInP3O12
Space group R3c (No. 161), 126 atoms in the conventional cell
Cell: a = 9.033 Å, c = 21.216 Å
Na ×18 at 0.9716 0.6755 0.9149; neighbours 6 O at 2.43–2.61 Å
Na ×6 at 0.6667 0.3333 0.8311; neighbours 6 O at 2.35–2.42 Å
Zn ×6 at 0.6667 0.3333 0.6835; neighbours 6 O at 2.03–2.18 Å
In ×6 at 0.6667 0.3333 0.9832; neighbours 6 O at 2.08–2.16 Å
P ×18 at 0.6350 0.6664 0.9181; neighbours 4 O at 1.52–1.55 Å
O ×18 at 0.8714 0.3365 0.6427; neighbours 1 P at 1.52 Å, 1 Zn at 2.03 Å, 1 Na at 2.45 Å
O ×18 at 0.4514 0.3203 0.0241; neighbours 1 P at 1.54 Å, 1 In at 2.08 Å, 1 Na at 2.55 Å
O ×18 at 0.6810 0.1599 0.7517; neighbours 1 P at 1.53 Å, 1 Zn at 2.18 Å, 3 Na at 2.35–2.46 Å
O ×18 at 0.6547 0.5058 0.9158; neighbours 1 P at 1.55 Å, 1 In at 2.16 Å, 3 Na at 2.42–2.61 Å
Volume 249.9 Å³ per formula unit, formation energy -2.444 eV/atom
Same arrangement of atoms: Na4ZnYP3O12, Na4CaYP3O12

Sr9U9O34
Space group P1 (No. 1), 52 atoms in the conventional cell
Cell: a = 7.667 Å, b = 8.652 Å, c = 11.853 Å, α = 103.52 °, β = 90.19 °, γ = 99.23 °
Sr ×1 at 0.8351 0.3274 0.8943; neighbours 8 O at 2.45–2.82 Å
Sr ×1 at 0.1636 0.6657 0.7747; neighbours 8 O at 2.50–2.76 Å
Sr ×1 at 0.4981 0.0069 0.6633; neighbours 7 O at 2.44–2.55 Å
Sr ×1 at 0.8304 0.3340 0.5550; neighbours 8 O at 2.46–2.77 Å
Sr ×1 at 0.1607 0.6630 0.4472; neighbours 8 O at 2.49–2.82 Å
Sr ×1 at 0.4985 0.9981 0.3370; neighbours 8 O at 2.48–2.66 Å
Sr ×1 at 0.8334 0.3275 0.2135; neighbours 8 O at 2.44–2.80 Å
Sr ×1 at 0.1645 0.6787 0.1133; neighbours 7 O at 2.46–2.58 Å
Sr ×1 at 0.4954 0.0015 0.9982; neighbours 8 O at 2.44–2.86 Å
U ×1 at 0.9857 0.9954 0.9970; neighbours 8 O at 1.99–3.18 Å
U ×1 at 0.3345 0.3291 0.8781; neighbours 7 O at 1.97–2.33 Å
U ×1 at 0.6605 0.6595 0.7863; neighbours 7 O at 1.96–2.55 Å
U ×1 at 0.0121 0.0070 0.6689; neighbours 7 O at 1.97–2.35 Å
U ×1 at 0.3220 0.3283 0.5534; neighbours 8 O at 2.00–3.01 Å
U ×1 at 0.6596 0.6573 0.4328; neighbours 7 O at 1.96–2.50 Å
U ×1 at 0.9988 0.0048 0.3312; neighbours 8 O at 1.98–2.97 Å
U ×1 at 0.3297 0.3251 0.2309; neighbours 7 O at 1.97–2.32 Å
U ×1 at 0.6834 0.6776 0.1148; neighbours 7 O at 1.97–2.29 Å
O ×1 at 0.1632 0.4795 0.9151; neighbours 1 U at 1.97 Å, 3 Sr at 2.57–2.63 Å
O ×1 at 0.7321 0.8044 0.9658; neighbours 3 U at 2.22–2.31 Å, 1 Sr at 2.65 Å
O ×1 at 0.4933 0.8109 0.7942; neighbours 1 U at 1.96 Å, 3 Sr at 2.55–2.62 Å
O ×1 at 0.0788 0.1392 0.8652; neighbours 3 U at 2.26–2.35 Å, 1 Sr at 2.64 Å
O ×1 at 0.8195 0.1352 0.6939; neighbours 1 U at 1.97 Å, 3 Sr at 2.52–2.64 Å
O ×1 at 0.5668 0.5169 0.9475; neighbours 3 U at 2.22–2.55 Å, 1 Sr at 2.82 Å
O ×1 at 0.4115 0.4772 0.7417; neighbours 3 U at 2.25–2.34 Å, 1 Sr at 2.67 Å
O ×1 at 0.1390 0.4740 0.5789; neighbours 1 U at 2.01 Å, 3 Sr at 2.46–2.50 Å
O ×1 at 0.1798 0.8630 0.9695; neighbours 1 U at 2.00 Å, 3 Sr at 2.51–2.58 Å
O ×1 at 0.8964 0.8455 0.7806; neighbours 3 U at 2.23–2.62 Å, 1 Sr at 2.76 Å
O ×1 at 0.4897 0.8071 0.4722; neighbours 1 U at 1.96 Å, 3 Sr at 2.50–2.61 Å
O ×1 at 0.5132 0.1860 0.8569; neighbours 1 U at 1.97 Å, 3 Sr at 2.44–2.56 Å
O ×1 at 0.2637 0.1878 0.6958; neighbours 3 U at 2.24–2.31 Å, 1 Sr at 2.54 Å
O ×1 at 0.0570 0.1312 0.5227; neighbours 3 U at 2.24–2.40 Å, 1 Sr at 2.63 Å
O ×1 at 0.8184 0.1475 0.3509; neighbours 1 U at 1.98 Å, 3 Sr at 2.49–2.57 Å
O ×1 at 0.8366 0.5147 0.7683; neighbours 1 U at 1.96 Å, 3 Sr at 2.45–2.64 Å
O ×1 at 0.6432 0.5891 0.5994; neighbours 3 U at 2.15–3.01 Å, 1 Sr at 2.77 Å
O ×1 at 0.4115 0.4752 0.4179; neighbours 3 U at 2.24–2.32 Å, 1 Sr at 2.68 Å
O ×1 at 0.1638 0.4795 0.2444; neighbours 1 U at 1.97 Å, 3 Sr at 2.55–2.64 Å
O ×1 at 0.1897 0.8620 0.6435; neighbours 1 U at 1.97 Å, 3 Sr at 2.47–2.54 Å
O ×1 at 0.8827 0.8362 0.5164; neighbours 3 U at 2.17–2.97 Å, 1 Sr at 2.82 Å
O ×1 at 0.7429 0.8075 0.3052; neighbours 3 U at 2.25–2.35 Å, 1 Sr at 2.66 Å
O ×1 at 0.4862 0.8022 0.1353; neighbours 1 U at 1.98 Å, 3 Sr at 2.51–2.63 Å
O ×1 at 0.5186 0.1988 0.5321; neighbours 1 U at 2.00 Å, 3 Sr at 2.47–2.53 Å
O ×1 at 0.2574 0.1868 0.3655; neighbours 3 U at 2.23–2.29 Å, 1 Sr at 2.63 Å
O ×1 at 0.0804 0.1468 0.1761; neighbours 3 U at 2.24–2.47 Å, 1 Sr at 2.62 Å
O ×1 at 0.8024 0.1383 0.0217; neighbours 1 U at 1.99 Å, 3 Sr at 2.44–2.46 Å
O ×1 at 0.8363 0.5140 0.4038; neighbours 1 U at 1.96 Å, 3 Sr at 2.44–2.63 Å
O ×1 at 0.5675 0.5175 0.2269; neighbours 3 U at 2.22–2.50 Å, 1 Sr at 2.80 Å
O ×1 at 0.1727 0.8538 0.3183; neighbours 1 U at 1.99 Å, 3 Sr at 2.49–2.59 Å
O ×1 at 0.9332 0.8573 0.1412; neighbours 3 U at 2.24–2.32 Å, 1 Sr at 2.51 Å
O ×1 at 0.5073 0.1811 0.2034; neighbours 1 U at 1.97 Å, 3 Sr at 2.48–2.60 Å
O ×1 at 0.3201 0.2761 0.0440; neighbours 3 U at 2.12–3.18 Å, 1 Sr at 2.86 Å
O ×1 at 0.8590 0.5306 0.0888; neighbours 1 U at 1.97 Å, 3 Sr at 2.46–2.54 Å
Volume 753.9 Å³ per formula unit, formation energy -3.553 eV/atom